Crystal structure (computed, from a machine-learned potential, ±0.03 eV/atom)

### Sr2Mg2La4RuO12
Space group P4/nmm (No. 129), 42 atoms in the conventional cell, origin choice 2
Cell: a = 3.855 Å, c = 37.770 Å
Sr ×2 at 0.2500 0.2500 0.8681; neighbours 9 O at 2.34–2.74 Å
Sr ×2 at 0.7500 0.7500 0.0346; neighbours 9 O at 2.43–2.73 Å
La ×2 at 0.7500 0.7500 0.7039; neighbours 9 O at 2.35–2.77 Å
La ×2 at 0.7500 0.7500 0.7951; neighbours 9 O at 2.49–2.76 Å
La ×2 at 0.2500 0.2500 0.5377; neighbours 9 O at 2.35–2.77 Å
La ×2 at 0.2500 0.2500 0.6285; neighbours 9 O at 2.34–2.77 Å
Mg ×2 at 0.2500 0.2500 0.7497; neighbours 6 O at 1.93–2.23 Å
Mg ×2 at 0.7500 0.7500 0.5831; neighbours 6 O at 1.93–2.22 Å
Ru ×2 at 0.2500 0.2500 0.0839; neighbours 6 O at 1.93–2.08 Å
O ×4 at 0.2500 0.7500 0.7493; neighbours 2 Mg at 1.93 Å, 4 La at 2.58 Å
O ×2 at 0.2500 0.2500 0.8063; neighbours 1 Mg at 2.14 Å, 1 Sr at 2.34 Å, 4 La at 2.76 Å
O ×4 at 0.7500 0.2500 0.5831; neighbours 2 Mg at 1.93 Å, 4 La at 2.58 Å
O ×2 at 0.7500 0.7500 0.6418; neighbours 1 Mg at 2.22 Å, 5 La at 2.35–2.77 Å
O ×2 at 0.2500 0.2500 0.4756; neighbours 1 Mg at 2.22 Å, 5 La at 2.35–2.77 Å
O ×2 at 0.7500 0.7500 0.8609; neighbours 1 Ru at 2.08 Å, 1 La at 2.49 Å, 4 Sr at 2.74 Å
O ×2 at 0.7500 0.7500 0.3095; neighbours 1 Mg at 2.23 Å, 5 La at 2.34–2.77 Å
O ×4 at 0.2500 0.7500 0.0835; neighbours 2 Ru at 1.93 Å, 4 Sr at 2.66 Å
O ×2 at 0.7500 0.7500 0.9704; neighbours 1 Ru at 2.05 Å, 5 Sr at 2.43–2.73 Å
Volume 280.7 Å³ per formula unit, formation energy -3.114 eV/atom